# Relaxed crystal structures (computed, ±5 kJ/mol per atom)

Be13Pr
Space group Fm-3c (No. 226), 112 atoms in the conventional cell
Cell: a = 10.289 Å
Pr ×8 at 0.2500 0.7500 0.7500; neighbours 24 Be at 3.03 Å
Be ×8 at 0.0000 0.5000 0.0000; neighbours 12 Be at 2.15 Å
Be ×96 at 0.8871 0.5000 0.1757; neighbours 10 Be at 2.15–2.32 Å, 2 Pr at 3.03 Å
Volume 136.2 Å³ per formula unit, formation energy -232 kJ/mol
Same arrangement of atoms: Be13Gd, Be13Tm, KZn13, BaZn13

Cr2C13N3SO10F5
Space group P-1 (No. 2), 68 atoms in the conventional cell
Cell: a = 6.393 Å, b = 11.781 Å, c = 13.638 Å, α = 92.81 °, β = 97.98 °, γ = 99.19 °
Cr ×2 at 0.5377 0.8456 0.3095; neighbours 6 C at 1.90–1.94 Å
Cr ×2 at 0.8888 0.7362 0.9084; neighbours 6 C at 1.90–1.92 Å
C ×2 at 0.1666 0.8146 0.8930; neighbours 1 O at 1.14 Å, 1 Cr at 1.91 Å
C ×2 at 0.7478 0.9826 0.3136; neighbours 1 O at 1.14 Å, 1 Cr at 1.92 Å
C ×2 at 0.2432 0.1829 0.1958; neighbours 1 O at 1.14 Å, 1 Cr at 1.92 Å
C ×2 at 0.7025 0.8025 0.4277; neighbours 1 O at 1.14 Å, 1 Cr at 1.94 Å
C ×2 at 0.0240 0.6579 0.0120; neighbours 1 O at 1.14 Å, 1 Cr at 1.91 Å
C ×2 at 0.3176 0.2443 0.7692; neighbours 1 O at 1.15 Å, 1 Cr at 1.90 Å
C ×2 at 0.6279 0.0755 0.6122; neighbours 1 O at 1.14 Å, 1 Cr at 1.91 Å
C ×2 at 0.6817 0.2848 0.6929; neighbours 1 N at 1.18 Å, 1 Cr at 1.90 Å
C ×2 at 0.1464 0.1458 0.9965; neighbours 1 O at 1.14 Å, 1 Cr at 1.92 Å
C ×2 at 0.9697 0.4599 0.6924; neighbours 3 N at 1.28–1.36 Å
C ×2 at 0.6067 0.1097 0.8101; neighbours 1 O at 1.14 Å, 1 Cr at 1.90 Å
C ×2 at 0.3821 0.3477 0.0725; neighbours 1 O at 1.14 Å, 1 Cr at 1.91 Å
C ×2 at 0.9162 0.6204 0.8115; neighbours 1 N at 1.19 Å, 1 Cr at 1.90 Å
S ×2 at 0.7006 0.4317 0.3788; neighbours 5 F at 1.57–1.58 Å, 1 N at 1.68 Å
N ×2 at 0.9347 0.5508 0.7489; neighbours 2 C at 1.19–1.35 Å
N ×2 at 0.1168 0.4542 0.6383; neighbours 1 C at 1.28 Å, 1 S at 1.68 Å
N ×2 at 0.8253 0.3622 0.6948; neighbours 2 C at 1.18–1.36 Å
O ×2 at 0.3092 0.9153 0.1165; neighbours 1 C at 1.14 Å
O ×2 at 0.2377 0.3009 0.8182; neighbours 1 C at 1.15 Å
O ×2 at 0.6793 0.8645 0.7420; neighbours 1 C at 1.14 Å
O ×2 at 0.2667 0.9672 0.4343; neighbours 1 C at 1.14 Å
O ×2 at 0.1716 0.0771 0.9393; neighbours 1 C at 1.14 Å
O ×2 at 0.1073 0.6120 0.0742; neighbours 1 C at 1.14 Å
O ×2 at 0.4573 0.6025 0.9410; neighbours 1 C at 1.14 Å
O ×2 at 0.3361 0.8576 0.8852; neighbours 1 C at 1.14 Å
O ×2 at 0.1951 0.2211 0.5038; neighbours 1 C at 1.14 Å
O ×2 at 0.1304 0.9348 0.6839; neighbours 1 C at 1.14 Å
F ×2 at 0.2727 0.5256 0.5088; neighbours 1 S at 1.57 Å
F ×2 at 0.3413 0.6178 0.7336; neighbours 1 S at 1.58 Å
F ×2 at 0.5193 0.5065 0.3541; neighbours 1 S at 1.57 Å
F ×2 at 0.1283 0.6491 0.5964; neighbours 1 S at 1.57 Å
F ×2 at 0.5230 0.3305 0.3994; neighbours 1 S at 1.57 Å
Volume 500.7 Å³ per formula unit, formation energy -2298 kJ/mol

Ca5Zr2N6
Space group C2/c (No. 15), 52 atoms in the conventional cell
Cell: a = 10.814 Å, b = 6.649 Å, c = 13.125 Å, β = 105.95 °
Ca ×8 at 0.0114 0.7516 0.5135; neighbours 5 N at 2.34–2.97 Å
Ca ×8 at 0.1578 0.8152 0.2267; neighbours 5 N at 2.43–2.80 Å
Ca ×4 at 0.0000 0.3197 0.2500; neighbours 6 N at 2.56–2.90 Å
Zr ×8 at 0.2715 0.5559 0.0606; neighbours 4 N at 2.04–2.10 Å
N ×8 at 0.4568 0.4598 0.1208; neighbours 1 Zr at 2.04 Å, 5 Ca at 2.34–2.90 Å
N ×8 at 0.1383 0.4712 0.1394; neighbours 1 Zr at 2.07 Å, 5 Ca at 2.36–2.89 Å
N ×8 at 0.7930 0.3564 0.0993; neighbours 2 Zr at 2.06–2.10 Å, 3 Ca at 2.52–2.97 Å
Volume 226.8 Å³ per formula unit, formation energy -1372 kJ/mol

Li9Co5Mn2O16
Space group Pm (No. 6), 32 atoms in the conventional cell
Cell: a = 9.532 Å, b = 2.810 Å, c = 9.751 Å, β = 100.12 °
Li ×1 at 0.2599 0.0000 0.8684; neighbours 6 O at 2.00–2.18 Å
Li ×1 at 0.7370 0.5000 0.8676; neighbours 6 O at 1.89–2.18 Å
Li ×1 at 0.2607 0.5000 0.6248; neighbours 6 O at 1.91–2.20 Å
Li ×1 at 0.7265 0.0000 0.6152; neighbours 6 O at 1.99–2.28 Å
Li ×1 at 0.2651 0.0000 0.3950; neighbours 6 O at 1.90–2.33 Å
Li ×1 at 0.7477 0.5000 0.3812; neighbours 6 O at 1.93–2.17 Å
Li ×1 at 0.2578 0.5000 0.1260; neighbours 6 O at 1.95–2.13 Å
Li ×1 at 0.7453 0.0000 0.1250; neighbours 6 O at 2.04–2.12 Å
Li ×1 at 0.4976 0.5000 0.5064; neighbours 6 O at 1.96–2.10 Å
Mn ×1 at 0.9995 0.0000 0.9990; neighbours 6 O at 1.90–1.93 Å, 2 Mn at 2.81 Å
Mn ×1 at 0.5040 0.0000 0.2580; neighbours 6 O at 1.77–2.02 Å, 2 Mn at 2.81 Å
Co ×1 at 0.4999 0.5000 0.9987; neighbours 6 O at 1.89–1.93 Å
Co ×1 at 0.9979 0.5000 0.7482; neighbours 6 O at 1.89–1.96 Å
Co ×1 at 0.4980 0.0000 0.7453; neighbours 6 O at 1.83–1.99 Å
Co ×1 at 0.0004 0.0000 0.4998; neighbours 6 O at 1.91 Å
Co ×1 at 0.0019 0.5000 0.2507; neighbours 6 O at 1.89–1.96 Å
O ×1 at 0.1106 0.5000 0.9362; neighbours 2 Mn at 1.92 Å, 1 Co at 1.96 Å, 3 Li at 2.12–2.18 Å
O ×1 at 0.6097 0.0000 0.9375; neighbours 3 Co at 1.91–1.99 Å, 3 Li at 2.04 Å
O ×1 at 0.1046 0.0000 0.6862; neighbours 3 Co at 1.89–1.91 Å, 3 Li at 2.10–2.20 Å
O ×1 at 0.6123 0.5000 0.6935; neighbours 4 Li at 1.89–2.01 Å, 2 Co at 1.90 Å
O ×1 at 0.1081 0.5000 0.4334; neighbours 3 Co at 1.89–1.92 Å, 3 Li at 2.13–2.15 Å
O ×1 at 0.6211 0.0000 0.4201; neighbours 1 Mn at 1.77 Å, 5 Li at 1.93–2.10 Å
O ×1 at 0.1102 0.0000 0.1818; neighbours 1 Mn at 1.90 Å, 2 Co at 1.93 Å, 3 Li at 2.13–2.33 Å
O ×1 at 0.6113 0.5000 0.1839; neighbours 1 Co at 1.93 Å, 2 Mn at 1.95 Å, 3 Li at 2.05–2.12 Å
O ×1 at 0.3906 0.5000 0.8172; neighbours 3 Co at 1.89–1.94 Å, 3 Li at 2.00–2.06 Å
O ×1 at 0.8896 0.0000 0.8171; neighbours 1 Mn at 1.90 Å, 2 Co at 1.93 Å, 3 Li at 2.14–2.28 Å
O ×1 at 0.3788 0.0000 0.5757; neighbours 1 Co at 1.83 Å, 5 Li at 1.90–2.00 Å
O ×1 at 0.8924 0.5000 0.5651; neighbours 3 Co at 1.89–1.92 Å, 3 Li at 2.06–2.23 Å
O ×1 at 0.3879 0.5000 0.3041; neighbours 2 Mn at 1.89 Å, 4 Li at 1.95–2.12 Å
O ×1 at 0.8951 0.0000 0.3132; neighbours 3 Co at 1.90–1.92 Å, 3 Li at 2.12–2.17 Å
O ×1 at 0.3900 0.0000 0.0629; neighbours 2 Co at 1.92 Å, 1 Mn at 2.02 Å, 3 Li at 2.05–2.08 Å
O ×1 at 0.8885 0.5000 0.0628; neighbours 2 Mn at 1.93 Å, 1 Co at 1.96 Å, 3 Li at 2.12–2.18 Å
Volume 257.1 Å³ per formula unit, formation energy -5797 kJ/mol